## Relaxed crystal structures (computed, from a machine-learned potential, ±0.05 eV per atom)

Na6ZnNb5Si6P3O36
Space group Cc (No. 9), 228 atoms in the conventional cell
Cell: a = 15.305 Å, b = 8.805 Å, c = 22.105 Å, β = 90.73 °
Na ×4 at 0.9990 0.3916 0.7641; neighbours 7 O at 2.23–2.94 Å
Na ×4 at 0.8165 0.8001 0.7654; neighbours 7 O at 2.30–2.89 Å
Na ×4 at 0.6561 0.3029 0.4039; neighbours 8 O at 2.43–2.84 Å
Na ×4 at 0.9845 0.0052 0.4994; neighbours 6 O at 2.44–2.63 Å
Na ×4 at 0.8265 0.5029 0.1708; neighbours 6 O at 2.30–2.70 Å
Na ×4 at 0.6857 0.0934 0.8366; neighbours 7 O at 2.35–3.02 Å
Nb ×4 at 0.5068 0.5031 0.6389; neighbours 6 O at 1.89–2.03 Å
Nb ×4 at 0.9977 0.9928 0.3562; neighbours 6 O at 1.92–2.02 Å
Nb ×4 at 0.8381 0.5057 0.0236; neighbours 6 O at 1.91–2.07 Å
Nb ×4 at 0.6645 0.9955 0.9809; neighbours 6 O at 1.91–2.02 Å
Nb ×4 at 0.6686 0.9971 0.6873; neighbours 6 O at 1.89–2.12 Å
Zn ×4 at 0.8186 0.5085 0.3185; neighbours 4 O at 1.95–2.03 Å
Si ×4 at 0.6476 0.6462 0.7507; neighbours 4 O at 1.58–1.65 Å
Si ×4 at 0.8315 0.2085 0.4159; neighbours 4 O at 1.58–1.64 Å
Si ×4 at 0.9742 0.6324 0.4120; neighbours 4 O at 1.57–1.68 Å
Si ×4 at 0.5196 0.1373 0.0879; neighbours 4 O at 1.60–1.63 Å
Si ×4 at 0.6694 0.7082 0.0798; neighbours 4 O at 1.59–1.65 Å
Si ×4 at 0.8111 0.1459 0.0847; neighbours 4 O at 1.60–1.66 Å
P ×4 at 0.8585 0.1424 0.7446; neighbours 4 O at 1.49–1.56 Å
P ×4 at 0.5096 0.2207 0.7463; neighbours 4 O at 1.50–1.55 Å
P ×4 at 0.6863 0.6408 0.4179; neighbours 4 O at 1.50–1.56 Å
O ×4 at 0.9068 0.0715 0.6919; neighbours 1 P at 1.52 Å, 1 Nb at 2.03 Å
O ×4 at 0.5165 0.3183 0.6896; neighbours 1 P at 1.53 Å, 1 Nb at 1.98 Å
O ×4 at 0.5868 0.5997 0.6922; neighbours 1 Si at 1.63 Å, 1 Nb at 1.89 Å
O ×4 at 0.5859 0.3846 0.3099; neighbours 1 Si at 1.65 Å, 1 Nb at 1.95 Å, 2 Na at 2.44–2.94 Å
O ×4 at 0.5135 0.6740 0.3023; neighbours 1 P at 1.55 Å, 1 Nb at 2.01 Å
O ×4 at 0.9019 0.9221 0.3036; neighbours 1 P at 1.56 Å, 1 Nb at 1.96 Å, 1 Na at 2.89 Å
O ×4 at 0.7309 0.6459 0.3577; neighbours 1 P at 1.50 Å, 1 Zn at 2.01 Å, 1 Na at 2.44 Å
O ×4 at 0.8018 0.3074 0.3594; neighbours 1 Si at 1.58 Å, 1 Zn at 2.01 Å, 2 Na at 2.30–2.45 Å
O ×4 at 0.9312 0.5730 0.3517; neighbours 1 Si at 1.57 Å, 1 Zn at 1.95 Å, 1 Na at 2.23 Å
O ×4 at 0.9169 0.4000 0.9725; neighbours 1 Si at 1.63 Å, 1 Nb at 1.91 Å
O ×4 at 0.8470 0.6912 0.9772; neighbours 1 Si at 1.63 Å, 1 Nb at 1.93 Å
O ×4 at 0.7344 0.4491 0.9668; neighbours 1 P at 1.52 Å, 1 Nb at 2.07 Å, 1 Na at 2.84 Å
O ×4 at 0.5812 0.0860 0.0335; neighbours 1 Si at 1.60 Å, 1 Nb at 1.91 Å
O ×4 at 0.6540 0.7967 0.0166; neighbours 1 Si at 1.61 Å, 1 Nb at 1.93 Å, 1 Na at 2.64 Å
O ×4 at 0.7600 0.0543 0.0321; neighbours 1 Si at 1.61 Å, 1 Nb at 1.91 Å
O ×4 at 0.7561 0.8851 0.6475; neighbours 1 Si at 1.66 Å, 1 Nb at 1.89 Å, 1 Na at 2.85 Å
O ×4 at 0.6724 0.1676 0.6355; neighbours 1 Si at 1.65 Å, 1 Nb at 1.89 Å
O ×4 at 0.5658 0.9147 0.6515; neighbours 1 Si at 1.63 Å, 1 Nb at 1.90 Å, 1 Na at 2.71 Å
O ×4 at 0.9098 0.9169 0.5899; neighbours 1 Si at 1.61 Å, 1 Nb at 1.98 Å, 1 Na at 2.44 Å
O ×4 at 0.5871 0.4068 0.5862; neighbours 1 Si at 1.62 Å, 1 Nb at 1.90 Å, 1 Na at 2.61 Å
O ×4 at 0.5045 0.6809 0.5870; neighbours 1 Si at 1.62 Å, 1 Nb at 1.94 Å, 1 Na at 2.49 Å
O ×4 at 0.5958 0.5601 0.4123; neighbours 1 P at 1.56 Å, 1 Nb at 2.02 Å, 2 Na at 2.45–2.63 Å
O ×4 at 0.9204 0.1079 0.4062; neighbours 1 Si at 1.64 Å, 1 Nb at 1.92 Å, 1 Na at 2.44 Å
O ×4 at 0.9878 0.8212 0.4091; neighbours 1 Si at 1.68 Å, 1 Nb at 1.92 Å, 2 Na at 2.57 Å
O ×4 at 0.7402 0.4323 0.2503; neighbours 1 Si at 1.58 Å, 1 Zn at 2.03 Å, 2 Na at 2.30–2.38 Å
O ×4 at 0.9265 0.3697 0.2437; neighbours 1 P at 1.50 Å, 3 Na at 2.31–2.50 Å
O ×4 at 0.8598 0.6887 0.2425; neighbours 1 P at 1.49 Å, 2 Na at 2.29–2.33 Å
O ×4 at 0.9265 0.5537 0.0834; neighbours 1 Si at 1.60 Å, 1 Nb at 1.93 Å, 1 Na at 2.52 Å
O ×4 at 0.7574 0.6117 0.0800; neighbours 1 Si at 1.59 Å, 1 Nb at 2.00 Å, 1 Na at 2.45 Å
O ×4 at 0.8104 0.3250 0.0718; neighbours 1 Si at 1.60 Å, 1 Nb at 1.96 Å, 1 Na at 2.70 Å
O ×4 at 0.5741 0.9308 0.9208; neighbours 1 Si at 1.64 Å, 1 Nb at 1.99 Å, 2 Na at 2.44–2.92 Å
O ×4 at 0.7511 0.9132 0.9242; neighbours 1 Si at 1.64 Å, 1 Nb at 1.97 Å, 2 Na at 2.43–2.69 Å
O ×4 at 0.6690 0.1948 0.9361; neighbours 1 P at 1.53 Å, 1 Nb at 2.02 Å, 1 Na at 2.39 Å
O ×4 at 0.7655 0.0744 0.7466; neighbours 1 P at 1.54 Å, 1 Nb at 2.08 Å, 2 Na at 2.35–2.57 Å
O ×4 at 0.5905 0.1149 0.7501; neighbours 1 P at 1.55 Å, 1 Nb at 2.12 Å, 2 Na at 2.40–2.44 Å
O ×4 at 0.6580 0.8328 0.7496; neighbours 1 Si at 1.65 Å, 1 Nb at 2.00 Å, 3 Na at 2.46–3.02 Å
Volume 744.7 Å³ per formula unit, formation energy -158.09 eV per formula unit

YAu2Cd
Space group Fm-3m (No. 225), 16 atoms in the conventional cell
Cell: a = 6.846 Å
Y ×4 at 0.5000 0.5000 0.5000; neighbours 8 Au at 2.96 Å, 6 Cd at 3.42 Å
Cd ×4 at 0.0000 0.0000 0.0000; neighbours 8 Au at 2.96 Å, 6 Y at 3.42 Å
Au ×8 at 0.2500 0.2500 0.2500; neighbours 4 Cd at 2.96 Å, 4 Y at 2.96 Å
Volume 80.2 Å³ per formula unit, formation energy -2.66 eV per formula unit

HgSnO3
Space group R-3c (No. 167), 30 atoms in the conventional cell
Cell: a = 5.539 Å, c = 13.900 Å
Sn ×6 at 0.3333 0.6667 0.6667; neighbours 6 O at 2.06 Å
Hg ×6 at 0.3333 0.6667 0.4167; neighbours 3 O at 2.19 Å
O ×18 at 0.3333 0.0629 0.4167; neighbours 2 Sn at 2.06 Å, 1 Hg at 2.19 Å
Volume 61.6 Å³ per formula unit, formation energy -6.73 eV per formula unit